Crystal structures (computed, from a machine-learned potential, ±0.7 kcal/mol per atom)

### MgNi2P2O8
Space group C2/c (No. 15), 104 atoms in the conventional cell
Cell: a = 15.750 Å, b = 4.749 Å, c = 16.810 Å, β = 117.93 °
Mg ×8 at 0.1693 0.3396 0.1603
Ni ×8 at 0.9102 0.3083 0.0380
Ni ×4 at 0.7500 0.7500 0.0000
Ni ×4 at 0.0000 0.5919 0.7500
P ×8 at 0.2824 0.7830 0.1322
P ×8 at 0.9762 0.8012 0.3834
O ×8 at 0.7594 0.9189 0.8911
O ×8 at 0.0788 0.6549 0.0731
O ×8 at 0.0846 0.7435 0.4408
O ×8 at 0.7750 0.4061 0.9503
O ×8 at 0.9339 0.6706 0.2899
O ×8 at 0.9603 0.8765 0.8806
O ×8 at 0.1141 0.7246 0.8541
O ×8 at 0.7748 0.8332 0.7132
Volume 138.9 Å³ per formula unit, formation energy -695 kcal/mol

### MgNiP4O12
Space group C2/c (No. 15), 72 atoms in the conventional cell
Cell: a = 11.601 Å, b = 8.212 Å, c = 9.873 Å, β = 118.72 °
Mg ×4 at 0.0000 0.9456 0.7500
Ni ×4 at 0.7500 0.7500 0.5000
P ×8 at 0.8029 0.5084 0.8020
P ×8 at 0.9896 0.7378 0.0225
O ×8 at 0.4268 0.8944 0.8495
O ×8 at 0.8529 0.6465 0.9308
O ×8 at 0.2653 0.0751 0.6489
O ×8 at 0.7008 0.4155 0.8225
O ×8 at 0.0488 0.7575 0.9171
O ×8 at 0.9696 0.8810 0.0963
Volume 206.2 Å³ per formula unit, formation energy -1036 kcal/mol